## Li2FeP2O7 polymorphs (calculated, ±1.9 kcal/mol)

A) P-1, 128.0 Å³ per formula unit, relative energy 6.2 kcal/mol
   Li: 4 O at 1.91–2.08 Å
   Fe: 5 to 6 O at 2.03–2.44 Å
   P: 4 O at 1.50–1.65 Å
   O: 1 to 2 P at 1.50–1.65 Å, 1 to 2 Li at 1.91–2.08 Å, 0 to 1 Fe at 2.03–2.44 Å

B) P-1, 130.5 Å³ per formula unit, relative energy 10.3 kcal/mol
   Li: 4 O at 1.88–2.41 Å
   Fe: 6 O at 2.00–2.32 Å
   P: 4 O at 1.50–1.61 Å
   O: 1 to 2 P at 1.50–1.61 Å, 0 to 3 Li at 1.88–2.41 Å, 0 to 2 Fe at 2.00–2.32 Å

C) P-1, 124.1 Å³ per formula unit, relative energy 11.9 kcal/mol
   Li: 4 to 5 O at 1.94–2.44 Å
   Fe: 6 O at 2.10–2.25 Å
   P: 4 O at 1.50–1.60 Å
   O: 1 to 2 P at 1.50–1.60 Å, 0 to 2 Fe at 2.10–2.25 Å, 0 to 3 Li at 1.94–2.44 Å

D) P2_1/c, 130.8 Å³ per formula unit, relative energy 6.4 kcal/mol
   Li: 4 to 5 O at 1.85–2.32 Å
   Fe: 5 O at 1.97–2.27 Å
   P: 4 O at 1.50–1.61 Å
   O: 1 to 2 P at 1.50–1.61 Å, 0 to 2 Li at 1.85–2.32 Å, 0 to 1 Fe at 1.97–2.27 Å

E) P2_1/c, 126.8 Å³ per formula unit, relative energy 0.0 kcal/mol
   Li: 4 to 5 O at 1.86–2.45 Å
   Fe: 5 to 6 O at 2.06–2.21 Å
   P: 4 O at 1.49–1.60 Å
   O: 1 to 2 P at 1.49–1.60 Å, 0 to 2 Li at 1.86–2.45 Å, 0 to 2 Fe at 2.06–2.21 Å

F) R-3c, 142.4 Å³ per formula unit, relative energy 11.8 kcal/mol
   Li: 3 O at 1.87 Å
   Fe: 6 O at 2.14 Å
   P: 4 O at 1.52–1.58 Å
   O: 1 to 2 P at 1.52–1.58 Å, 0 to 1 Li at 1.87 Å, 0 to 1 Fe at 2.14 Å

## LiFeP3O9 polymorphs (±7 meV/atom)

a) P-1, 157.6 Å³ per formula unit, energy above the lowest 24 meV/atom
   Li: 4 O at 1.87–2.27 Å
   Fe: 6 O at 1.98–2.21 Å
   P: 4 O at 1.46–1.60 Å
   O: 1 to 2 P at 1.46–1.60 Å, 0 to 2 Li at 1.87–2.27 Å, 0 to 2 Fe at 1.98–2.21 Å
b) P2_12_12_1, 153.9 Å³ per formula unit, energy above the lowest 0 meV/atom
   Li: 6 O at 2.03–2.38 Å
   Fe: 6 O at 2.08–2.14 Å
   P: 4 O at 1.48–1.60 Å
   O: 1 to 2 P at 1.48–1.60 Å, 0 to 1 Li at 2.03–2.38 Å, 0 to 1 Fe at 2.08–2.14 Å
c) P-1, 169.1 Å³ per formula unit, energy above the lowest 54 meV/atom
   Li: 4 to 5 O at 1.87–2.33 Å
   Fe: 5 to 6 O at 1.94–2.46 Å
   P: 4 O at 1.45–1.61 Å
   O: 1 to 2 P at 1.45–1.61 Å, 0 to 2 Li at 1.87–2.33 Å, 0 to 3 Fe at 1.94–2.46 Å
d) P-1, 153.2 Å³ per formula unit, energy above the lowest 22 meV/atom
   Li: 6 O at 1.89–2.43 Å
   Fe: 6 O at 1.97–2.27 Å
   P: 4 O at 1.46–1.60 Å
   O: 1 to 2 P at 1.46–1.60 Å, 0 to 2 Li at 1.89–2.43 Å, 0 to 2 Fe at 1.97–2.27 Å